# Crystal structure (computed, machine-learned potential, ±0.05 eV/atom)

MgCu5
Space group R32 (No. 155), 18 atoms in the conventional cell
Cell: a = 4.522 Å, c = 12.776 Å
Mg ×3 at 0.0000 0.0000 0.0000; neighbours 12 Cu at 2.61 Å
Cu ×9 at 0.3422 0.0089 0.8333; neighbours 10 Cu at 2.54–2.65 Å, 2 Mg at 2.62 Å
Cu ×6 at 0.3333 0.6667 0.9972; neighbours 9 Cu at 2.59–2.62 Å, 3 Mg at 2.61 Å
Volume 75.4 Å³ per formula unit, formation energy -0.018 eV/atom
Same arrangement of atoms: MgDy5, MgHo5, MgEr5, MgNi5